## Lowest-energy products of mixtures of solids, 0 K (computed)

PtF4 + 2 Co = Pt + 2 CoF2   -177 ± 3 kcal/mol
Bi2S3 + 3 Zn = 2 Bi + 3 ZnS   -110 ± 6 kcal/mol
HoF3 + Bi: no products of lower energy found
US3 + 2 Dy = 2 DyS + US   -162 ± 12 kcal/mol

---

PI3 + Cr ⟶ P + CrI3   -49 ± 2 kcal/mol
PdSe + EuSe: no products of lower energy found